Relaxed crystal structures (computed, ±1.2 kcal/mol per atom)

### FeCoSn
Space group P3m1 (No. 156), 3 atoms in the conventional cell
Cell: a = 4.171 Å, c = 2.883 Å
Fe ×1 at 0.6667 0.3333 0.6237; neighbours 6 Co at 2.53–3.19 Å, 6 Sn at 2.67–2.96 Å, 2 Fe at 2.88 Å
Co ×1 at 0.3333 0.6667 0.3500; neighbours 6 Fe at 2.53–3.19 Å, 6 Sn at 2.58–3.10 Å, 2 Co at 2.88 Å
Sn ×1 at 0.0000 0.0000 0.0264; neighbours 6 Co at 2.58–3.10 Å, 6 Fe at 2.67–2.96 Å, 2 Sn at 2.88 Å
Volume 43.4 Å³ per formula unit, formation energy 12 kcal/mol

### CuLa2SnO6
Space group P2_1/m (No. 11), 40 atoms in the conventional cell
Cell: a = 7.781 Å, b = 7.771 Å, c = 8.499 Å, β = 91.39 °
La ×2 at 0.7792 0.7500 0.2709; neighbours 11 O at 2.34–3.33 Å
La ×2 at 0.2894 0.7500 0.2556; neighbours 10 O at 2.45–3.21 Å
La ×2 at 0.2717 0.7500 0.6955; neighbours 9 O at 2.38–2.90 Å
La ×2 at 0.7817 0.7500 0.7106; neighbours 8 O at 2.43–2.69 Å
Cu ×2 at 0.5000 0.0000 0.5000; neighbours 6 O at 1.97–2.37 Å
Cu ×2 at 0.0000 0.0000 0.5000; neighbours 6 O at 1.96–2.39 Å
Sn ×2 at 0.5000 0.0000 0.0000; neighbours 6 O at 2.02–2.07 Å
Sn ×2 at 0.0000 0.0000 0.0000; neighbours 6 O at 2.02–2.07 Å
O ×2 at 0.9710 0.7500 0.4879; neighbours 2 Cu at 1.96 Å, 4 La at 2.34–3.21 Å
O ×2 at 0.0239 0.7500 0.0827; neighbours 2 Sn at 2.07 Å, 2 La at 2.51 Å
O ×2 at 0.4244 0.7500 0.9605; neighbours 2 Sn at 2.06 Å, 2 La at 2.52–2.74 Å
O ×2 at 0.5335 0.7500 0.5275; neighbours 2 Cu at 1.97 Å, 4 La at 2.45–2.96 Å
O ×4 at 0.2515 0.4564 0.0724; neighbours 2 Sn at 2.07 Å, 3 La at 2.46–3.33 Å
O ×4 at 0.9425 0.4491 0.2261; neighbours 1 Sn at 2.02 Å, 3 La at 2.38–2.69 Å, 1 Cu at 2.39 Å
O ×4 at 0.2494 0.9669 0.4614; neighbours 2 Cu at 1.99 Å, 4 La at 2.45–3.18 Å
O ×4 at 0.5509 0.9502 0.2297; neighbours 1 Sn at 2.02 Å, 1 Cu at 2.37 Å, 3 La at 2.38–2.77 Å
Volume 128.4 Å³ per formula unit, formation energy -622 kcal/mol

### K3InCl6
Space group P2_1/c (No. 14), 40 atoms in the conventional cell
Cell: a = 12.676 Å, b = 7.556 Å, c = 12.047 Å, β = 108.38 °
K ×4 at 0.3185 0.9271 0.1153; neighbours 8 Cl at 3.11–3.41 Å
K ×4 at 0.9069 0.0568 0.6457; neighbours 9 Cl at 3.15–3.77 Å
K ×4 at 0.6824 0.5676 0.7347; neighbours 8 Cl at 2.98–3.60 Å
In ×2 at 0.0000 0.0000 0.0000; neighbours 6 Cl at 2.46–2.56 Å
In ×2 at 0.5000 0.0000 0.5000; neighbours 6 Cl at 2.49–2.52 Å
Cl ×4 at 0.6499 0.7082 0.9935; neighbours 1 In at 2.49 Å, 4 K at 3.13–3.77 Å
Cl ×4 at 0.1214 0.0003 0.8756; neighbours 1 In at 2.46 Å, 4 K at 3.21–3.37 Å
Cl ×4 at 0.9038 0.2830 0.9014; neighbours 1 In at 2.56 Å, 5 K at 3.17–3.60 Å
Cl ×4 at 0.5001 0.8643 0.6916; neighbours 1 In at 2.52 Å, 4 K at 3.11–3.14 Å
Cl ×4 at 0.3469 0.7094 0.8932; neighbours 1 In at 2.52 Å, 4 K at 3.08–3.41 Å
Cl ×4 at 0.1347 0.1776 0.1556; neighbours 1 In at 2.49 Å, 4 K at 2.98–3.49 Å
Volume 273.7 Å³ per formula unit, formation energy -452 kcal/mol

Relaxed crystal structure (±3 kJ/mol per atom)

### VPO5
Space group Cc (No. 9), 56 atoms in the conventional cell
Cell: a = 13.783 Å, b = 4.994 Å, c = 9.957 Å, β = 107.58 °
V ×4; neighbours 6 O at 1.57–2.52 Å
V ×4; neighbours 6 O at 1.57–2.53 Å
P ×4; neighbours 4 O at 1.51–1.55 Å
P ×4; neighbours 4 O at 1.52–1.54 Å
O ×4; neighbours 1 P at 1.52 Å, 1 V at 1.88 Å
O ×4; neighbours 1 P at 1.54 Å, 1 V at 1.86 Å
O ×4; neighbours 2 V at 1.57–2.52 Å
O ×4; neighbours 1 P at 1.52 Å, 1 V at 1.90 Å
O ×4; neighbours 1 P at 1.52 Å, 1 V at 1.90 Å
O ×4; neighbours 1 P at 1.51 Å, 1 V at 1.91 Å
O ×4; neighbours 1 P at 1.53 Å, 1 V at 1.84 Å
O ×4; neighbours 2 V at 1.57–2.53 Å
O ×4; neighbours 1 P at 1.53 Å, 1 V at 1.89 Å
O ×4; neighbours 1 P at 1.55 Å, 1 V at 1.85 Å
Volume 81.7 Å³ per formula unit, formation energy -1623 kJ/mol